Relaxed crystal structures (calculated, ±3 kJ/mol per atom)

### NiTi3S6
Space group R-3 (No. 148), 30 atoms in the conventional cell
Cell: a = 5.853 Å, c = 16.928 Å
Ti ×6 at 0.0000 0.0000 0.3292
Ti ×3 at 0.6667 0.3333 0.3333
Ni ×3 at 0.3333 0.6667 0.1667
S ×18 at 0.0011 0.6641 0.2480
Volume 167.4 Å³ per formula unit, formation energy -1305 kJ/mol
Same arrangement of atoms: Ti3VS6, CoHf3S6, FeV3S6, NiV3S6

### Tl2Ni3S2
Space group R-3m (No. 166), 21 atoms in the conventional cell
Cell: a = 5.424 Å, c = 13.683 Å
Tl ×3 at 0.6667 0.3333 0.3333
Tl ×3 at 0.3333 0.6667 0.1667
Ni ×9 at 0.0000 0.5000 0.0000
S ×6 at 0.6667 0.3333 0.1092
Volume 116.2 Å³ per formula unit, formation energy -267 kJ/mol
Same arrangement of atoms: Tl2Pd3Se2, Pb2Rh3Se2

### TlNi2S2
Space group I4/mmm (No. 139), 10 atoms in the conventional cell
Cell: a = 3.769 Å, c = 12.619 Å
Tl ×2 at 0.5000 0.5000 0.5000
Ni ×4 at 0.0000 0.5000 0.2500
S ×4 at 0.0000 0.0000 0.3483
Volume 89.6 Å³ per formula unit, formation energy -182 kJ/mol
Same arrangement of atoms: Sm2TeO2, Tm2SeO2